HfMn2 polymorphs (computed, ±1.9 kJ/mol)

1) P6_3/mmc, 43.4 Å³ per formula unit, energy above the lowest 1.7 kJ/mol; a = 4.959 Å, c = 16.313 Å
   Hf (0.000, 0.000, 0.407): 12 Mn at 2.91 Å, 4 Hf at 3.04 Å
   Hf (0.333, 0.667, 0.656): 12 Mn at 2.90–2.92 Å, 4 Hf at 3.04–3.06 Å
   Mn (0.333, 0.667, 0.374): 6 Mn at 2.49–2.51 Å, 6 Hf at 2.90 Å
   Mn (0.500, 0.500, 0.500): 6 Mn at 2.48–2.51 Å, 6 Hf at 2.91 Å
   Mn (0.162, 0.838, 0.250): 6 Mn at 2.41–2.55 Å, 6 Hf at 2.91 Å
2) P6_3/mmc, 43.4 Å³ per formula unit, energy above the lowest 0.0 kJ/mol; a = 4.953 Å, c = 8.167 Å
   Hf (0.333, 0.667, 0.437): 12 Mn at 2.91 Å, 4 Hf at 3.04 Å
   Mn (0.171, 0.342, 0.750): 6 Mn at 2.41–2.54 Å, 6 Hf at 2.91 Å
   Mn (0.000, 0.000, 0.000): 6 Mn at 2.51 Å, 6 Hf at 2.91 Å

---

Mg6MnHfO8 polymorphs (±10 kJ/mol)

A) Amm2, 157.5 Å³ per formula unit, energy above the lowest 0.0 kJ/mol
   Hf: 6 O at 2.13–2.23 Å
   Mg: 6 O at 2.04–2.24 Å
   Mn: 6 O at 2.08–2.30 Å
   O: 2 to 6 Mg at 2.04–2.24 Å, 0 to 2 Mn at 2.08–2.30 Å, 0 to 2 Hf at 2.13–2.23 Å

B) P4/mmm, 161.1 Å³ per formula unit, energy above the lowest 94.0 kJ/mol
   Hf: 6 O at 2.15–2.21 Å
   Mg: 6 O at 2.10–2.24 Å
   Mn: 6 O at 2.14–2.15 Å
   O: 0 to 2 Mn at 2.14–2.15 Å, 4 to 6 Mg at 2.10–2.24 Å, 0 to 2 Hf at 2.15–2.21 Å